# Relaxed crystal structures (calculated, ±5 kJ/mol per atom)

IrIn3
Space group Pnma (No. 62), 16 atoms in the conventional cell
Cell: a = 7.378 Å, b = 8.292 Å, c = 5.278 Å
In ×8 at 0.3309 0.5531 0.6353
In ×4 at 0.4920 0.7500 0.0830
Ir ×4 at 0.3714 0.2500 0.4359
Volume 80.7 Å³ per formula unit, formation energy -100 kJ/mol

LiBeH8CNOF4
Space group P2_1/c (No. 14), 68 atoms in the conventional cell
Cell: a = 12.363 Å, b = 4.778 Å, c = 9.914 Å, β = 99.83 °
Li ×4 at 0.0057 0.6786 0.3515
Be ×4 at 0.1294 0.8183 0.6221
H ×4 at 0.4037 0.2522 0.4271
H ×4 at 0.3466 0.0477 0.5473
H ×4 at 0.7787 0.5991 0.6693
H ×4 at 0.3380 0.4193 0.5514
H ×4 at 0.2243 0.0518 0.3314
H ×4 at 0.1686 0.2262 0.4486
H ×4 at 0.5144 0.0980 0.7405
H ×4 at 0.6229 0.2649 0.7435
C ×4 at 0.3376 0.2371 0.4860
N ×4 at 0.2307 0.2724 0.8921
O ×4 at 0.5437 0.2802 0.7200
F ×4 at 0.8694 0.2960 0.5210
F ×4 at 0.7648 0.2469 0.2745
F ×4 at 0.9697 0.3062 0.3183
F ×4 at 0.1162 0.3599 0.1142
Volume 144.3 Å³ per formula unit, formation energy -2551 kJ/mol